## Crystal structures (computed, ±0.03 eV/atom)

### Na3Zr2Sn2SiP5O24
Space group P1 (No. 1), 111 atoms in the conventional cell
Cell: a = 8.751 Å, b = 8.771 Å, c = 22.378 Å, α = 90.07 °, β = 90.08 °, γ = 119.88 °
Na: neighbours 6 to 8 O at 2.30–3.03 Å
Zr: neighbours 6 O at 1.96–2.16 Å
Si: neighbours 4 O at 1.59–1.63 Å
Sn: neighbours 6 O at 1.93–2.10 Å
P: neighbours 4 O at 1.51–1.54 Å
O: neighbours 0 to 1 P at 1.51–1.54 Å, 0 to 1 Zr at 1.96–2.16 Å, 0 to 1 Sn at 1.93–2.10 Å, 0 to 2 Na at 2.30–3.03 Å, 0 to 1 Si at 1.59–1.63 Å
Volume 496.4 Å³ per formula unit, formation energy -2.739 eV/atom

---

### Na3ZrSnSi2PO12
Space group P1 (No. 1), 120 atoms in the conventional cell
Cell: a = 8.963 Å, b = 8.967 Å, c = 22.094 Å, α = 89.54 °, β = 89.53 °, γ = 60.14 °
Na: neighbours 6 to 8 O at 2.33–3.05 Å
Zr: neighbours 6 O at 1.96–2.20 Å
Si: neighbours 4 O at 1.60–1.65 Å
Sn: neighbours 6 O at 1.95–2.16 Å
P: neighbours 4 O at 1.52–1.55 Å
O: neighbours 0 to 1 P at 1.52–1.55 Å, 0 to 1 Zr at 1.96–2.20 Å, 0 to 3 Na at 2.33–3.05 Å, 0 to 1 Si at 1.60–1.65 Å, 0 to 1 Sn at 1.95–2.16 Å
Volume 256.7 Å³ per formula unit, formation energy -2.795 eV/atom